## Relaxed crystal structure (calculated, ±0.7 kcal/mol per atom)

### Zr2P3S
Space group P4mm (No. 99), 6 atoms in the conventional cell
Cell: a = 3.580 Å, c = 7.763 Å
Zr ×1 at 0.5000 0.5000 0.2667; neighbours 8 P at 2.68–2.75 Å, 1 S at 2.76 Å
Zr ×1 at 0.0000 0.0000 0.7342; neighbours 4 S at 2.68 Å, 5 P at 2.72–2.75 Å
P ×2 at 0.5000 0.0000 0.9986; neighbours 4 P at 2.53 Å, 4 Zr at 2.72–2.75 Å
P ×1 at 0.0000 0.0000 0.3797; neighbours 5 Zr at 2.68–2.75 Å
S ×1 at 0.5000 0.5000 0.6220; neighbours 5 Zr at 2.68–2.76 Å
Volume 99.5 Å³ per formula unit, formation energy -173 kcal/mol
Same arrangement of atoms: Zr2As3Se, U2As3Se